# Relaxed crystal structures (computed, machine-learned potential, ±0.03 eV per atom)

Si
Space group I4/mmm (No. 139), 8 atoms in the conventional cell
Cell: a = 6.615 Å, c = 3.834 Å
Si ×8 at 0.6790 0.6790 0.5000
Volume 21.0 Å³ per formula unit, formation energy 0.12 eV per formula unit

Rb2Ca2Si3O9
Space group Pc (No. 7), 32 atoms in the conventional cell
Cell: a = 6.578 Å, b = 7.374 Å, c = 12.056 Å, β = 119.12 °
Rb ×2 at 0.4388 0.9102 0.2267
Rb ×2 at 0.8249 0.1592 0.1000
Ca ×2 at 0.8725 0.3332 0.4138
Ca ×2 at 0.3405 0.4352 0.1454
Si ×2 at 0.1142 0.0859 0.9064
Si ×2 at 0.4299 0.7584 0.9519
Si ×2 at 0.8740 0.6370 0.1839
O ×2 at 0.4754 0.3225 0.3432
O ×2 at 0.3367 0.9688 0.9132
O ×2 at 0.8902 0.9586 0.8599
O ×2 at 0.9867 0.5323 0.1104
O ×2 at 0.2670 0.3504 0.4925
O ×2 at 0.2018 0.1783 0.0418
O ×2 at 0.7386 0.5076 0.2336
O ×2 at 0.6893 0.7870 0.0805
O ×2 at 0.0733 0.2364 0.7955
Volume 255.4 Å³ per formula unit, formation energy -50.08 eV per formula unit